## Crystal structures (computed, machine-learned potential, ±5 kJ/mol per atom)

Rb3Ag
Space group Pm-3m (No. 221), 4 atoms in the conventional cell
Cell: a = 5.986 Å
Rb ×3 at 0.5000 0.0000 0.0000; neighbours 4 Ag at 4.23 Å, 8 Rb at 4.23 Å
Ag ×1 at 0.5000 0.5000 0.5000; neighbours 12 Rb at 4.23 Å
Volume 214.5 Å³ per formula unit, formation energy 74 kJ/mol

RbAg3S2
Space group C2/m (No. 12), 24 atoms in the conventional cell
Cell: a = 15.678 Å, b = 4.296 Å, c = 10.022 Å, β = 126.15 °
Rb ×4 at 0.8991 0.0000 0.5530; neighbours 7 S at 3.29–3.51 Å
Ag ×4 at 0.9232 0.5000 0.0550; neighbours 3 S at 2.47–2.70 Å
Ag ×4 at 0.3040 0.5000 0.1160; neighbours 3 S at 2.53–3.23 Å
Ag ×4 at 0.7991 0.0000 0.8075; neighbours 3 S at 2.52–2.62 Å
S ×4 at 0.8926 0.5000 0.2701; neighbours 5 Ag at 2.47–3.23 Å, 4 Rb at 3.40–3.51 Å
S ×4 at 0.8640 0.5000 0.7652; neighbours 4 Ag at 2.47–2.70 Å, 3 Rb at 3.29–3.42 Å
Volume 136.2 Å³ per formula unit, formation energy -280 kJ/mol

Rb2Ag4S3
Space group C2/m (No. 12), 36 atoms in the conventional cell
Cell: a = 17.756 Å, b = 4.285 Å, c = 11.695 Å, β = 108.37 °
Rb ×4 at 0.1894 0.0000 0.3427; neighbours 6 S at 3.36–3.41 Å
Rb ×4 at 0.3321 0.0000 0.1598; neighbours 6 S at 3.25–3.40 Å
Ag ×4 at 0.4106 0.0000 0.4909; neighbours 3 S at 2.53–2.61 Å
Ag ×4 at 0.0101 0.0000 0.8758; neighbours 4 S at 2.50–3.12 Å
Ag ×4 at 0.0176 0.0000 0.6316; neighbours 3 S at 2.52–2.69 Å
Ag ×4 at 0.4122 0.0000 0.9134; neighbours 3 S at 2.46–2.67 Å
S ×4 at 0.4671 0.0000 0.7254; neighbours 6 Ag at 2.61–2.72 Å, 3 Rb at 3.39 Å
S ×4 at 0.1401 0.0000 0.0405; neighbours 4 Ag at 2.46–3.12 Å, 4 Rb at 3.25–3.36 Å
S ×4 at 0.1541 0.0000 0.6085; neighbours 3 Ag at 2.52 Å, 5 Rb at 3.36–3.41 Å
Volume 211.1 Å³ per formula unit, formation energy -511 kJ/mol

RbAg2SbS4
Space group P3_221 (No. 154), 24 atoms in the conventional cell
Cell: a = 6.607 Å, c = 16.565 Å
Rb ×3 at 0.0000 0.5546 0.8333; neighbours 8 S at 3.35–3.47 Å
Ag ×6 at 0.9076 0.6219 0.0714; neighbours 4 S at 2.47–2.73 Å
Sb ×3 at 0.7174 0.0000 0.6667; neighbours 4 S at 2.33 Å
S ×6 at 0.6676 0.7558 0.3249; neighbours 1 Sb at 2.34 Å, 2 Ag at 2.47–2.72 Å, 2 Rb at 3.35–3.43 Å
S ×6 at 0.9804 0.5024 0.4477; neighbours 1 Sb at 2.33 Å, 2 Ag at 2.48–2.73 Å, 2 Rb at 3.39–3.47 Å
Volume 208.7 Å³ per formula unit, formation energy -379 kJ/mol

* * *

## Crystal structures (±0.9 kcal/mol per atom)

### Rb2AgTaS4
Space group Fddd (No. 70), 64 atoms in the conventional cell, origin choice 2
Cell: a = 5.918 Å, b = 13.424 Å, c = 23.182 Å
Rb ×16 at 0.6250 0.1250 0.8055
Ta ×8 at 0.8750 0.8750 0.8750
Ag ×8 at 0.3750 0.3750 0.3750
S ×32 at 0.0890 0.2736 0.4324
Volume 230.2 Å³ per formula unit, formation energy -216 kcal/mol

### RbAgUS3
Space group Cmcm (No. 63), 24 atoms in the conventional cell
Cell: a = 4.089 Å, b = 14.354 Å, c = 10.456 Å
Rb ×4 at 0.0000 0.2412 0.7500
U ×4 at 0.5000 0.0000 0.5000
Ag ×4 at 0.0000 0.0453 0.2500
S ×8 at 0.5000 0.3764 0.5388
S ×4 at 0.5000 0.0611 0.7500
Volume 153.4 Å³ per formula unit, formation energy -195 kcal/mol

### RbAg3Se2
Space group C2/m (No. 12), 24 atoms in the conventional cell
Cell: a = 16.519 Å, b = 4.346 Å, c = 8.809 Å, β = 113.94 °
Rb ×4 at 0.1366 0.0000 0.5491
Ag ×4 at 0.1881 0.5000 0.9428
Ag ×4 at 0.0563 0.0000 0.9009
Ag ×4 at 0.0902 0.5000 0.1448
Se ×4 at 0.0194 0.5000 0.7136
Se ×4 at 0.3008 0.5000 0.8020
Volume 144.5 Å³ per formula unit, formation energy -72 kcal/mol

### RbAg5Se3
Space group P4/nbm (No. 125), 18 atoms in the conventional cell, origin choice 2
Cell: a = 5.954 Å, c = 11.147 Å
Rb ×2 at 0.7500 0.2500 0.5000
Ag ×8 at 0.5512 0.0512 0.8099
Ag ×2 at 0.2500 0.2500 0.0000
Se ×4 at 0.2500 0.2500 0.3278
Se ×2 at 0.7500 0.2500 0.0000
Volume 197.6 Å³ per formula unit, formation energy -82 kcal/mol